## Relaxed crystal structures (computed, from a machine-learned potential, ±3 kJ/mol per atom)

KTbEuWO6
Space group F-43m (No. 216), 40 atoms in the conventional cell
Cell: a = 8.276 Å
K ×4 at 0.2500 0.2500 0.2500; neighbours 12 O at 2.93 Å
Tb ×4 at 0.0000 0.5000 0.0000; neighbours 6 O at 2.22 Å
Eu ×4 at 0.7500 0.7500 0.7500; neighbours 12 O at 2.93 Å
W ×4 at 0.0000 0.5000 0.5000; neighbours 6 O at 1.91 Å
O ×24 at 0.0000 0.5000 0.7313; neighbours 1 W at 1.91 Å, 1 Tb at 2.22 Å, 2 K at 2.93 Å, 2 Eu at 2.93 Å
Volume 141.7 Å³ per formula unit, formation energy -2817 kJ/mol

---

K3EuV2O8
Space group P2_1/m (No. 11), 28 atoms in the conventional cell
Cell: a = 7.470 Å, b = 5.880 Å, c = 9.790 Å, β = 90.52 °
K ×2 at 0.9971 0.7500 0.3081; neighbours 9 O at 2.69–3.11 Å
K ×2 at 0.6853 0.7500 0.5790; neighbours 10 O at 2.62–3.10 Å
K ×2 at 0.1347 0.7500 0.9155; neighbours 11 O at 2.55–3.34 Å
Eu ×2 at 0.4927 0.7500 0.2100; neighbours 7 O at 2.29–2.61 Å
V ×2 at 0.6902 0.7500 0.9233; neighbours 4 O at 1.69–1.72 Å
V ×2 at 0.2593 0.7500 0.5895; neighbours 4 O at 1.67–1.73 Å
O ×2 at 0.4704 0.7500 0.9637; neighbours 1 V at 1.69 Å, 1 Eu at 2.42 Å, 1 K at 2.55 Å
O ×2 at 0.7951 0.7500 0.0790; neighbours 1 V at 1.71 Å, 1 Eu at 2.61 Å, 4 K at 2.69–3.01 Å
O ×4 at 0.2567 0.0105 0.1690; neighbours 1 V at 1.72 Å, 1 Eu at 2.37 Å, 4 K at 2.83–3.34 Å
O ×2 at 0.0354 0.7500 0.5930; neighbours 1 V at 1.67 Å, 5 K at 2.62–3.24 Å
O ×2 at 0.3335 0.7500 0.4238; neighbours 1 V at 1.72 Å, 1 Eu at 2.42 Å, 4 K at 2.75–3.02 Å
O ×4 at 0.6621 0.0101 0.3277; neighbours 1 V at 1.73 Å, 1 Eu at 2.29 Å, 4 K at 2.90–3.17 Å
Volume 215.0 Å³ per formula unit, formation energy -3591 kJ/mol

## Relaxed crystal structure (±0.03 eV per atom)

KEuZr2O6
Space group Cm (No. 8), 20 atoms in the conventional cell
Cell: a = 8.184 Å, b = 8.141 Å, c = 5.799 Å, β = 134.03 °
K ×2 at 0.0121 0.5000 0.0031; neighbours 12 O at 2.68–3.33 Å
Eu ×2 at 0.5933 0.5000 0.0584; neighbours 6 O at 2.33–2.49 Å
Zr ×4 at 0.0091 0.7549 0.5064; neighbours 6 O at 2.01–2.21 Å
O ×4 at 0.2332 0.7611 0.9972; neighbours 2 Zr at 2.05–2.14 Å, 1 Eu at 2.40 Å, 2 K at 2.81–2.98 Å
O ×4 at 0.7200 0.3068 0.4497; neighbours 2 Zr at 2.01–2.21 Å, 1 Eu at 2.33 Å, 2 K at 2.80–3.12 Å
O ×2 at 0.4540 0.5000 0.5462; neighbours 2 Zr at 2.09 Å, 1 Eu at 2.33 Å, 2 K at 2.68–3.33 Å
O ×2 at 0.0161 0.5000 0.4852; neighbours 2 Zr at 2.08 Å, 1 Eu at 2.49 Å, 2 K at 2.77–3.03 Å
Volume 138.9 Å³ per formula unit, formation energy -33.66 eV per formula unit